Relaxed crystal structures (calculated, ±0.05 eV per atom)

### Li6V3P8O29
Space group P1 (No. 1), 92 atoms in the conventional cell
Cell: a = 9.550 Å, b = 9.645 Å, c = 13.764 Å, α = 88.57 °, β = 88.04 °, γ = 60.52 °
Li: neighbours 4 to 5 O at 1.81–2.34 Å
V: neighbours 6 O at 1.73–2.02 Å
P: neighbours 4 O at 1.46–1.61 Å
O: neighbours 1 to 2 P at 1.46–1.61 Å, 0 to 2 Li at 1.81–2.34 Å, 0 to 1 V at 1.73–2.02 Å
Volume 551.5 Å³ per formula unit, formation energy -116.45 eV per formula unit

---

### HoMn2O5
Space group Pbam (No. 55), 32 atoms in the conventional cell
Cell: a = 7.224 Å, b = 8.457 Å, c = 5.654 Å
Ho ×4 at 0.1377 0.1714 0.5000; neighbours 8 O at 2.31–2.45 Å
Mn ×4 at 0.0000 0.5000 0.7545; neighbours 6 O at 1.86–1.92 Å, 1 Mn at 2.78 Å
Mn ×4 at 0.4117 0.3496 0.0000; neighbours 5 O at 1.90–2.01 Å
O ×4 at 0.0000 0.0000 0.7701; neighbours 2 Mn at 1.93 Å, 2 Ho at 2.33 Å
O ×4 at 0.1639 0.4439 0.5000; neighbours 2 Mn at 1.92 Å, 2 Ho at 2.31–2.40 Å
O ×4 at 0.1514 0.4320 0.0000; neighbours 3 Mn at 1.86–2.01 Å
O ×8 at 0.3947 0.2064 0.7418; neighbours 2 Mn at 1.90 Å, 2 Ho at 2.32–2.45 Å
Volume 86.4 Å³ per formula unit, formation energy -21.40 eV per formula unit

---

### Pr2SO2
Space group P-3m1 (No. 164), 5 atoms in the conventional cell
Cell: a = 3.947 Å, c = 6.781 Å
Pr ×2 at 0.6667 0.3333 0.7206; neighbours 4 O at 2.36 Å, 3 S at 2.96 Å
S ×1 at 0.0000 0.0000 0.0000; neighbours 6 Pr at 2.96 Å
O ×2 at 0.3333 0.6667 0.6293; neighbours 4 Pr at 2.36 Å
Volume 91.5 Å³ per formula unit, formation energy -17.28 eV per formula unit

---

### Ca3W3N5
Space group P-1 (No. 2), 22 atoms in the conventional cell
Cell: a = 5.687 Å, b = 8.152 Å, c = 8.212 Å, α = 110.81 °, β = 103.62 °, γ = 102.72 °
Ca ×2 at 0.2585 0.3893 0.5666; neighbours 5 N at 2.27–3.03 Å
Ca ×2 at 0.3485 0.1142 0.1242; neighbours 5 N at 2.35–2.61 Å
Ca ×2 at 0.3246 0.7890 0.3176; neighbours 4 N at 2.29–2.48 Å
W ×2 at 0.1103 0.0390 0.6911; neighbours 4 N at 1.89–2.20 Å, 2 W at 2.61–2.86 Å
W ×2 at 0.2520 0.3810 0.9424; neighbours 3 N at 2.04–2.10 Å, 4 W at 2.61–2.89 Å
W ×2 at 0.9526 0.3530 0.1416; neighbours 4 N at 1.84–2.20 Å, 2 W at 2.65–2.89 Å
N ×2 at 0.9654 0.1530 0.9175; neighbours 3 W at 2.01–2.20 Å, 3 Ca at 2.35–2.58 Å
N ×2 at 0.2381 0.5024 0.3503; neighbours 1 W at 1.84 Å, 3 Ca at 2.27–2.64 Å
N ×2 at 0.2528 0.0693 0.4938; neighbours 2 W at 2.03 Å, 3 Ca at 2.29–2.45 Å
N ×2 at 0.5960 0.3885 0.0953; neighbours 3 W at 2.04–2.08 Å, 2 Ca at 2.49–2.52 Å
N ×2 at 0.8000 0.1310 0.2195; neighbours 2 W at 1.89–2.20 Å, 3 Ca at 2.46–3.03 Å
Volume 163.0 Å³ per formula unit, formation energy -5.99 eV per formula unit

---

### CrNb3Se6
Space group P6_322 (No. 182), 20 atoms in the conventional cell
Cell: a = 5.973 Å, c = 12.664 Å
Nb ×4 at 0.6667 0.3333 0.4997; neighbours 6 Se at 2.58–2.63 Å
Nb ×2 at 0.0000 0.0000 0.5000; neighbours 6 Se at 2.59 Å
Cr ×2 at 0.6667 0.3333 0.7500; neighbours 6 Se at 2.52 Å
Se ×12 at 0.0053 0.6721 0.6319; neighbours 1 Cr at 2.52 Å, 3 Nb at 2.58–2.63 Å
Volume 195.7 Å³ per formula unit, formation energy -10.07 eV per formula unit

---

### ZnBiTiP3O12
Space group R3c (No. 161), 108 atoms in the conventional cell
Cell: a = 8.835 Å, c = 19.482 Å
Ti ×6 at 0.0000 0.0000 0.8512; neighbours 6 O at 1.90–2.08 Å
Zn ×6 at 0.0000 0.0000 0.0077; neighbours 6 O at 2.12 Å
Bi ×6 at 0.0000 0.0000 0.6696; neighbours 6 O at 2.24–2.27 Å
P ×18 at 0.3500 0.0111 0.5815; neighbours 4 O at 1.49–1.58 Å
O ×18 at 0.2621 0.2509 0.6771; neighbours 1 P at 1.49 Å, 1 Bi at 2.27 Å
O ×18 at 0.3371 0.8325 0.5946; neighbours 1 P at 1.55 Å, 1 Ti at 2.08 Å, 1 Zn at 2.12 Å
O ×18 at 0.1698 0.9963 0.5848; neighbours 1 P at 1.53 Å, 1 Zn at 2.13 Å, 1 Bi at 2.24 Å
O ×18 at 0.9926 0.8100 0.8024; neighbours 1 P at 1.58 Å, 1 Ti at 1.90 Å
Volume 219.5 Å³ per formula unit, formation energy -42.30 eV per formula unit

---

### ScNi
Space group Pm-3m (No. 221), 2 atoms in the conventional cell
Cell: a = 3.160 Å
Sc ×1 at 0.0000 0.0000 0.0000; neighbours 8 Ni at 2.74 Å, 6 Sc at 3.16 Å
Ni ×1 at 0.5000 0.5000 0.5000; neighbours 8 Sc at 2.74 Å
Volume 31.5 Å³ per formula unit, formation energy -1.01 eV per formula unit

---

### Na3V5O10
Space group P1 (No. 1), 36 atoms in the conventional cell
Cell: a = 5.096 Å, b = 6.454 Å, c = 12.929 Å, α = 91.17 °, β = 96.46 °, γ = 106.11 °
Na ×1 at 0.4881 0.4026 0.1009; neighbours 6 O at 2.35–2.40 Å
Na ×1 at 0.0137 0.8970 0.5986; neighbours 6 O at 2.35–2.41 Å
Na ×1 at 0.5001 0.1971 0.3002; neighbours 6 O at 2.35–2.40 Å
Na ×1 at 0.0015 0.7012 0.8013; neighbours 6 O at 2.36–2.40 Å
Na ×1 at 0.9936 0.1035 0.4000; neighbours 6 O at 2.35–2.38 Å
Na ×1 at 0.4981 0.5988 0.8990; neighbours 6 O at 2.36–2.40 Å
V ×1 at 0.9956 0.3942 0.6027; neighbours 6 O at 1.82–2.04 Å, 2 V at 2.85–2.87 Å
V ×1 at 0.0017 0.2017 0.8010; neighbours 6 O at 1.97–2.06 Å, 1 V at 2.87 Å
V ×1 at 0.0100 0.6039 0.3963; neighbours 6 O at 1.85–2.01 Å, 2 V at 2.80–2.85 Å
V ×1 at 0.9928 0.7911 0.1986; neighbours 6 O at 1.96–2.07 Å, 1 V at 2.85 Å
V ×1 at 0.0018 0.0028 0.0031; neighbours 6 O at 1.98–2.05 Å, 1 V at 2.85 Å
V ×1 at 0.5057 0.9066 0.0980; neighbours 6 O at 1.82–2.02 Å, 1 V at 2.85 Å
V ×1 at 0.4955 0.6970 0.3022; neighbours 6 O at 1.95–2.05 Å, 1 V at 2.80 Å
V ×1 at 0.4979 0.0978 0.8987; neighbours 6 O at 1.96–2.05 Å
V ×1 at 0.4989 0.2971 0.6969; neighbours 6 O at 1.98–2.05 Å, 1 V at 2.85 Å
V ×1 at 0.5046 0.5077 0.5020; neighbours 6 O at 1.97–2.04 Å
O ×1 at 0.2322 0.0503 0.1399; neighbours 3 V at 1.98–2.00 Å, 2 Na at 2.37 Å
O ×1 at 0.7440 0.5537 0.6405; neighbours 3 V at 1.95–2.02 Å, 2 Na at 2.36 Å
O ×1 at 0.7566 0.7464 0.0597; neighbours 3 V at 1.95–2.01 Å, 2 Na at 2.36 Å
O ×1 at 0.2682 0.2492 0.5605; neighbours 3 V at 1.98–1.99 Å, 2 Na at 2.38 Å
O ×1 at 0.7762 0.3570 0.4585; neighbours 3 V at 1.95–2.04 Å, 2 Na at 2.37–2.39 Å
O ×1 at 0.2727 0.8455 0.9616; neighbours 3 V at 1.96–2.04 Å, 2 Na at 2.37 Å
O ×1 at 0.7303 0.9491 0.2396; neighbours 3 V at 1.98–2.02 Å, 2 Na at 2.37–2.40 Å
O ×1 at 0.2276 0.4550 0.7382; neighbours 3 V at 1.97–2.04 Å, 2 Na at 2.38 Å
O ×1 at 0.7385 0.7546 0.4373; neighbours 3 V at 1.97–2.01 Å, 2 Na at 2.36–2.39 Å
O ×1 at 0.2392 0.2529 0.9402; neighbours 3 V at 1.97–2.02 Å, 2 Na at 2.35–2.36 Å
O ×1 at 0.7672 0.5409 0.2620; neighbours 3 V at 1.96–2.03 Å, 2 Na at 2.35–2.39 Å
O ×1 at 0.2608 0.0469 0.7595; neighbours 3 V at 1.97–2.02 Å, 2 Na at 2.35–2.36 Å
O ×1 at 0.2825 0.6619 0.1621; neighbours 3 V at 1.93–1.98 Å, 1 Na at 2.37 Å
O ×1 at 0.7847 0.1528 0.6540; neighbours 3 V at 1.82–2.06 Å, 1 Na at 2.41 Å
O ×1 at 0.7148 0.1471 0.0448; neighbours 3 V at 1.82–2.05 Å, 1 Na at 2.40 Å
O ×1 at 0.2177 0.6398 0.5375; neighbours 3 V at 1.94–1.98 Å, 1 Na at 2.36 Å
O ×1 at 0.2203 0.8530 0.3442; neighbours 3 V at 1.85–2.07 Å, 2 Na at 2.38–2.40 Å
O ×1 at 0.7272 0.3518 0.8350; neighbours 3 V at 1.99 Å, 2 Na at 2.38–2.40 Å
O ×1 at 0.2668 0.4440 0.3606; neighbours 3 V at 1.95–2.04 Å, 2 Na at 2.35–2.40 Å
O ×1 at 0.7731 0.9479 0.8649; neighbours 3 V at 1.98 Å, 2 Na at 2.38–2.40 Å
Volume 202.7 Å³ per formula unit, formation energy -43.51 eV per formula unit